Relaxed crystal structures (computed, ±0.03 eV/atom)

### CaRe3Se4O6
Space group P-1 (No. 2), 28 atoms in the conventional cell
Cell: a = 7.793 Å, b = 7.793 Å, c = 10.123 Å, α = 89.88 °, β = 89.92 °, γ = 60.02 °
Ca ×2 at 0.3333 0.3333 0.4278; neighbours 9 O at 2.44–2.48 Å
Re ×2 at 0.0726 0.1592 0.1421; neighbours 1 O at 1.74 Å, 4 Se at 2.47–2.59 Å, 2 Re at 2.78 Å
Re ×2 at 0.7673 0.0722 0.1414; neighbours 1 O at 1.74 Å, 4 Se at 2.47–2.59 Å, 2 Re at 2.78 Å
Re ×2 at 0.1596 0.7669 0.1408; neighbours 1 O at 1.75 Å, 4 Se at 2.47–2.59 Å, 2 Re at 2.78 Å
Se ×2 at 1.0000 0.9977 0.3350; neighbours 3 Re at 2.53 Å
Se ×2 at 0.7247 0.4013 0.0874; neighbours 3 Re at 2.47–2.59 Å
Se ×2 at 0.8735 0.7245 0.0860; neighbours 3 Re at 2.47–2.59 Å
Se ×2 at 0.4014 0.8736 0.0868; neighbours 3 Re at 2.47–2.59 Å
O ×2 at 0.1493 0.2789 0.2526; neighbours 1 Re at 1.74 Å, 1 Ca at 2.45 Å
O ×2 at 0.5702 0.1493 0.2517; neighbours 1 Re at 1.74 Å, 1 Ca at 2.45 Å
O ×2 at 0.2802 0.5692 0.2508; neighbours 1 Re at 1.75 Å, 1 Ca at 2.45 Å
O ×2 at 0.9770 0.5775 0.4597; neighbours 1 O at 1.35 Å, 2 Ca at 2.44–2.48 Å
O ×2 at 0.4450 0.9771 0.4602; neighbours 1 O at 1.35 Å, 2 Ca at 2.44–2.48 Å
O ×2 at 0.5776 0.4457 0.4598; neighbours 1 O at 1.35 Å, 2 Ca at 2.44–2.48 Å
Volume 266.3 Å³ per formula unit, formation energy -0.722 eV/atom

### Sr2CaReO6
Space group P2_1/c (No. 14), 20 atoms in the conventional cell
Cell: a = 5.700 Å, b = 5.829 Å, c = 9.937 Å, β = 124.42 °
Sr ×4 at 0.7427 0.4556 0.2488; neighbours 10 O at 2.49–3.36 Å
Ca ×2 at 0.0000 0.5000 0.0000; neighbours 6 O at 2.26–2.31 Å
Re ×2 at 0.5000 0.5000 0.5000; neighbours 6 O at 1.87–1.95 Å
O ×4 at 0.2670 0.1793 0.0350; neighbours 1 Re at 1.87 Å, 1 Ca at 2.31 Å, 3 Sr at 2.54–2.83 Å
O ×4 at 0.6375 0.2749 0.9545; neighbours 1 Re at 1.95 Å, 1 Ca at 2.27 Å, 3 Sr at 2.51–2.84 Å
O ×4 at 0.8065 0.0262 0.2292; neighbours 1 Re at 1.94 Å, 1 Ca at 2.26 Å, 4 Sr at 2.49–3.36 Å
Volume 136.2 Å³ per formula unit, formation energy -2.742 eV/atom

### CaRhO3
Space group Pnma (No. 62), 20 atoms in the conventional cell
Cell: a = 5.547 Å, b = 7.585 Å, c = 5.284 Å
Ca ×4 at 0.5635 0.2500 0.5177; neighbours 9 O at 2.26–3.13 Å
Rh ×4 at 0.0000 0.0000 0.5000; neighbours 6 O at 1.98–2.00 Å
O ×4 at 0.9659 0.2500 0.3981; neighbours 2 Rh at 1.98 Å, 3 Ca at 2.26–3.13 Å
O ×8 at 0.8026 0.0511 0.8073; neighbours 2 Rh at 2.00 Å, 3 Ca at 2.29–2.65 Å
Volume 55.6 Å³ per formula unit, formation energy -1.829 eV/atom

### CaRuO3
Space group Pnma (No. 62), 20 atoms in the conventional cell
Cell: a = 5.517 Å, b = 7.627 Å, c = 5.327 Å
Ca ×4 at 0.0580 0.7500 0.5150; neighbours 9 O at 2.29–3.12 Å
Ru ×4 at 0.0000 0.5000 0.0000; neighbours 6 O at 1.98 Å
O ×8 at 0.2983 0.5483 0.8025; neighbours 2 Ru at 1.99 Å, 3 Ca at 2.32–2.66 Å
O ×4 at 0.4734 0.7500 0.4053; neighbours 2 Ru at 1.98 Å, 3 Ca at 2.29–3.12 Å
Volume 56.0 Å³ per formula unit, formation energy -1.994 eV/atom

Relaxed crystal structures (±3 kJ/mol per atom)

CaRuO3
Space group Pm-3m (No. 221), 5 atoms in the conventional cell
Cell: a = 3.873 Å
Ca ×1 at 0.5000 0.5000 0.5000; neighbours 12 O at 2.74 Å
Ru ×1 at 0.0000 0.0000 0.0000; neighbours 6 O at 1.94 Å
O ×3 at 0.0000 0.0000 0.5000; neighbours 2 Ru at 1.94 Å, 4 Ca at 2.74 Å
Volume 58.1 Å³ per formula unit, formation energy -888 kJ/mol

Ca2Ru2O7
Space group Fd-3m (No. 227), 88 atoms in the conventional cell, origin choice 2
Cell: a = 10.154 Å
Ca ×16 at 0.7500 0.0000 0.7500; neighbours 8 O at 2.20–2.57 Å
Ru ×16 at 0.5000 0.7500 0.7500; neighbours 6 O at 1.93 Å
O ×48 at 0.8750 0.8750 0.5692; neighbours 2 Ru at 1.93 Å, 2 Ca at 2.57 Å
O ×8 at 0.8750 0.8750 0.8750; neighbours 4 Ca at 2.20 Å
Volume 130.9 Å³ per formula unit, formation energy -1954 kJ/mol

Ca2RuO4
Space group Pbca (No. 61), 28 atoms in the conventional cell
Cell: a = 5.343 Å, b = 5.420 Å, c = 12.034 Å
Ca ×8 at 0.5091 0.0448 0.1506; neighbours 8 O at 2.26–3.06 Å
Ru ×4 at 0.5000 0.0000 0.5000; neighbours 6 O at 1.96–2.02 Å
O ×8 at 0.6959 0.3018 0.4778; neighbours 2 Ru at 1.96 Å, 3 Ca at 2.31–2.67 Å
O ×8 at 0.4438 0.9837 0.3344; neighbours 1 Ru at 2.02 Å, 5 Ca at 2.26–3.06 Å
Volume 87.1 Å³ per formula unit, formation energy -1581 kJ/mol

Ca3Ru2O7
Space group Cmc2_1 (No. 36), 48 atoms in the conventional cell
Cell: a = 19.465 Å, b = 5.349 Å, c = 5.516 Å
Ca ×8 at 0.1886 0.7444 0.6952; neighbours 7 O at 2.27–3.11 Å
Ca ×4 at 0.0000 0.2641 0.3074; neighbours 9 O at 2.32–3.11 Å
Ru ×8 at 0.0986 0.7518 0.2500; neighbours 6 O at 1.98–2.00 Å
O ×8 at 0.3838 0.4488 0.9531; neighbours 2 Ru at 1.98 Å, 3 Ca at 2.28–2.66 Å
O ×8 at 0.4194 0.9476 0.0496; neighbours 2 Ru at 2.00 Å, 3 Ca at 2.33–2.57 Å
O ×4 at 0.0000 0.1612 0.7275; neighbours 2 Ru at 1.98 Å, 3 Ca at 2.32–3.11 Å
O ×8 at 0.1984 0.3191 0.7706; neighbours 1 Ru at 1.98 Å, 4 Ca at 2.27–3.11 Å
Volume 143.6 Å³ per formula unit, formation energy -2546 kJ/mol

Ca2RuO4
Space group Cmce (No. 64), 28 atoms in the conventional cell
Cell: a = 12.449 Å, b = 5.259 Å, c = 5.260 Å
Ca ×8 at 0.1529 0.5000 0.0000; neighbours 9 O at 2.27–3.02 Å
Ru ×4 at 0.0000 0.0000 0.0000; neighbours 6 O at 1.92–2.05 Å
O ×8 at 0.3350 0.0000 0.5000; neighbours 1 Ru at 2.05 Å, 5 Ca at 2.27–2.63 Å
O ×8 at 0.0000 0.1841 0.3158; neighbours 2 Ru at 1.92 Å, 4 Ca at 2.34–3.02 Å
Volume 86.1 Å³ per formula unit, formation energy -1578 kJ/mol

SrCaRu2O6
Space group Pmc2_1 (No. 26), 20 atoms in the conventional cell
Cell: a = 7.742 Å, b = 5.438 Å, c = 5.513 Å
Sr ×2 at 0.0000 0.2582 0.5378; neighbours 12 O at 2.43–3.37 Å
Ca ×2 at 0.5000 0.2409 0.4508; neighbours 8 O at 2.33–2.62 Å
Ru ×4 at 0.7456 0.7489 0.4997; neighbours 6 O at 1.96–2.00 Å
O ×4 at 0.7806 0.5432 0.7914; neighbours 2 Ru at 1.98 Å, 2 Sr at 2.43–2.69 Å, 1 Ca at 2.62 Å
O ×4 at 0.2974 0.9556 0.2067; neighbours 2 Ru at 2.00 Å, 2 Ca at 2.37–2.58 Å, 2 Sr at 2.74–3.37 Å
O ×2 at 0.0000 0.1861 0.9929; neighbours 2 Ru at 2.00 Å, 4 Sr at 2.43–3.03 Å
O ×2 at 0.5000 0.3371 0.0229; neighbours 2 Ru at 1.96 Å, 2 Ca at 2.33–2.42 Å
Volume 116.0 Å³ per formula unit, formation energy -1908 kJ/mol